# Polymorphs of KCaCoC6S6O10 (computed, machine-learned potential, ±16 kJ/mol)

A) P2_12_12_1, 417.4 Å³ per formula unit, energy above the lowest 0.0 kJ/mol; a = 10.706 Å, b = 11.616 Å, c = 13.425 Å
   K: 6 O at 2.83–3.42 Å, 4 S at 3.47–3.93 Å
   Ca: 7 O at 2.33–2.74 Å, 1 S at 3.20 Å
   Co: 6 S at 2.23 Å
   C: 1 O at 1.24 Å, 1 C at 1.53 Å, 1 S at 1.69–1.71 Å
   S: 1 C at 1.69–1.71 Å, 1 Co at 2.23 Å, 0 to 2 K at 3.47–3.93 Å, 0 to 1 Ca at 3.20 Å
   O: 0 to 1 C at 1.24 Å, 0 to 1 Ca at 2.33–2.74 Å, 0 to 1 K at 2.83–3.42 Å, 0 to 1 O at 1.21 Å
B) P2_12_12_1, 413.8 Å³ per formula unit, energy above the lowest 294.2 kJ/mol; a = 11.089 Å, b = 11.380 Å, c = 13.115 Å
   K: 5 O at 2.78–3.10 Å, 3 S at 3.43–3.71 Å
   Ca: 7 O at 2.25–2.60 Å
   Co: 1 C at 2.15 Å, 5 S at 2.23–2.35 Å
   C: 0 to 1 O at 1.23–1.28 Å, 1 C at 1.34–1.53 Å, 1 S at 1.62–1.78 Å, 0 to 1 Co at 2.15 Å
   S: 1 C at 1.62–1.78 Å, 0 to 1 Co at 2.23–2.35 Å, 0 to 1 K at 3.43–3.71 Å, 0 to 1 O at 1.51 Å
   O: 0 to 1 C at 1.23–1.28 Å, 0 to 1 Ca at 2.25–2.60 Å, 0 to 1 K at 2.78–3.10 Å, 0 to 1 O at 1.20 Å, 0 to 1 S at 1.51 Å

* * *

# Polymorphs of K2Na4Ca5Si12O34 (±7 meV/atom)

a) Cm, 801.2 Å³ per formula unit, energy above the lowest 0 meV/atom; a = 18.843 Å, b = 7.326 Å, c = 12.626 Å, β = 113.2 °
   K: 9 O at 2.68–3.37 Å
   Na: 6 O at 2.34–2.62 Å
   Ca: 6 O at 2.29–2.39 Å
   Si: 4 O at 1.57–1.66 Å
   O: 0 to 2 Si at 1.57–1.66 Å, 0 to 3 Ca at 2.29–2.39 Å, 0 to 2 Na at 2.34–2.62 Å, 0 to 1 K at 2.68–3.37 Å
b) P1, 848.7 Å³ per formula unit, energy above the lowest 77 meV/atom; a = 7.472 Å, b = 10.196 Å, c = 12.459 Å, α = 73.3 °, β = 88.0 °, γ = 69.4 °
   K: 6 to 7 O at 2.57–3.47 Å
   Na: 3 to 6 O at 2.23–2.97 Å
   Ca: 6 to 7 O at 2.29–3.10 Å
   Si: 4 O at 1.56–1.68 Å
   O: 0 to 2 Si at 1.56–1.68 Å, 0 to 3 Ca at 2.29–3.10 Å, 0 to 2 Na at 2.23–2.97 Å, 0 to 1 K at 2.57–3.47 Å

* * *

# Lattice parameter a in Å of AX3, I4/mmm (±0.7%)

| A \ X | Ca | Sr | Ba |
| --- | --- | --- | --- |
| K | 5.81 | 6.09 |  |
| Rb | 5.92 | 6.19 | 6.39 |
| Cs |  | 6.33 | 6.53 |

* * *

# Polymorphs of K3Ca2Mg10H4Si16O48 (±7 meV/atom)

a) P1, 1021.5 Å³ per formula unit, energy above the lowest 0 meV/atom
   K: 8 to 9 O at 2.52–3.23 Å
   Ca: 6 to 8 O at 2.22–2.91 Å
   Mg: 4 to 6 O at 1.87–2.51 Å
   Si: 3 to 5 O at 1.57–1.89 Å, 0 to 2 Si at 2.31–2.66 Å, 0 to 1 H at 1.45 Å
   H: 0 to 1 Si at 1.45 Å, 0 to 1 O at 0.97–1.01 Å
   O: 0 to 2 Si at 1.57–1.89 Å, 0 to 2 Mg at 1.87–2.51 Å, 0 to 1 O at 1.33–1.51 Å, 0 to 2 K at 2.52–3.23 Å, 0 to 1 Ca at 2.22–2.91 Å, 0 to 1 H at 0.97–1.01 Å

b) P1, 1006.0 Å³ per formula unit, energy above the lowest 14 meV/atom
   K: 10 to 12 O at 2.52–3.50 Å
   Ca: 7 O at 2.29–2.91 Å
   Mg: 4 to 6 O at 1.92–2.36 Å
   Si: 3 to 5 O at 1.58–1.81 Å, 0 to 1 Si at 2.54 Å, 0 to 1 H at 1.48 Å
   H: 0 to 1 Si at 1.48 Å, 0 to 1 O at 0.97 Å
   O: 0 to 2 Si at 1.58–1.81 Å, 0 to 2 Mg at 1.92–2.36 Å, 0 to 2 K at 2.52–3.50 Å, 0 to 1 O at 1.32–1.48 Å, 0 to 1 Ca at 2.29–2.91 Å, 0 to 1 H at 0.97 Å

* * *

# Crystal structure (±0.7 kcal/mol per atom)

### K2CaN4O8
Space group P-1 (No. 2), 15 atoms in the conventional cell
Cell: a = 4.137 Å, b = 5.691 Å, c = 9.164 Å, α = 93.85 °, β = 97.41 °, γ = 104.06 °
K ×2 at 0.4011 0.6817 0.3359; neighbours 8 O at 2.72–3.44 Å
Ca ×1 at 0.0000 0.0000 0.0000; neighbours 8 O at 2.41–2.51 Å
N ×2 at 0.6138 0.4616 0.0404; neighbours 2 O at 1.29 Å, 1 N at 1.30 Å
N ×2 at 0.9491 0.1169 0.3421; neighbours 2 O at 1.24–1.27 Å
O ×2 at 0.5863 0.2299 0.0315; neighbours 1 N at 1.29 Å, 2 Ca at 2.43 Å, 1 K at 3.44 Å
O ×2 at 0.8511 0.6187 0.1265; neighbours 1 N at 1.29 Å, 1 Ca at 2.51 Å, 2 K at 2.72–2.90 Å
O ×2 at 0.1712 0.1534 0.2570; neighbours 1 N at 1.27 Å, 1 Ca at 2.41 Å, 2 K at 2.93–3.16 Å
O ×2 at 0.9865 0.7358 0.5450; neighbours 1 N at 1.24 Å, 3 K at 2.78–2.89 Å
Volume 206.4 Å³ per formula unit, formation energy -341 kcal/mol

* * *

# Polymorphs of KCa3 (±7 meV/atom)

A) I4/mmm, 191.3 Å³ per formula unit, energy above the lowest 0 meV/atom
   K: 12 Ca at 4.06–4.11 Å
   Ca: 8 Ca at 4.06–4.11 Å, 4 K at 4.06 Å
   Ca: 8 Ca at 4.06 Å, 4 K at 4.11 Å
B) Pm-3m, 190.4 Å³ per formula unit, energy above the lowest 6 meV/atom
   K: 12 Ca at 4.07 Å
   Ca: 8 Ca at 4.07 Å, 4 K at 4.07 Å
C) Fm-3m, 189.9 Å³ per formula unit, energy above the lowest 5 meV/atom
   K: 14 Ca at 3.95–4.56 Å
   Ca: 4 Ca at 3.95 Å, 4 K at 3.95 Å
   Ca: 8 Ca at 3.95 Å, 6 K at 4.56 Å

* * *

# Polymorphs of KCaF3 (±3 kJ/mol)

A) Pm-3m, 85.4 Å³ per formula unit, energy above the lowest 16.3 kJ/mol
   K: 12 F at 3.11 Å
   Ca: 6 F at 2.20 Å
   F: 2 Ca at 2.20 Å, 4 K at 3.11 Å
B) Pnma, 81.9 Å³ per formula unit, energy above the lowest 0.0 kJ/mol
   K: 8 F at 2.63–3.07 Å
   Ca: 6 F at 2.24 Å
   F: 2 Ca at 2.24 Å, 2 K at 2.63–2.71 Å
   F: 2 Ca at 2.24 Å, 3 K at 2.65–3.07 Å

* * *

# Crystal structures (±1.2 kcal/mol per atom)

### K2CoH10P4O17
Space group P2_1/c (No. 14), 136 atoms in the conventional cell
Cell: a = 12.792 Å, b = 16.080 Å, c = 7.346 Å, β = 91.84 °
K ×4 at 0.9267 0.7748 0.0272; neighbours 6 O at 2.69–2.83 Å
K ×4 at 0.6068 0.3432 0.2359; neighbours 8 O at 2.60–3.07 Å
Co ×2 at 0.0000 0.5000 0.5000; neighbours 6 O at 2.09 Å
Co ×2 at 0.5000 0.5000 0.5000; neighbours 6 O at 2.05–2.11 Å
P ×4 at 0.8740 0.1201 0.2740; neighbours 4 O at 1.48–1.60 Å
P ×4 at 0.8686 0.9430 0.3544; neighbours 4 O at 1.48–1.61 Å
P ×4 at 0.6446 0.1228 0.2687; neighbours 4 O at 1.47–1.61 Å
P ×4 at 0.6411 0.9470 0.3594; neighbours 4 O at 1.48–1.61 Å
H ×4 at 0.8698 0.5378 0.2321; neighbours 1 O at 0.98 Å
H ×4 at 0.8495 0.4463 0.2986; neighbours 1 O at 0.99 Å
H ×4 at 0.8427 0.3309 0.1192; neighbours 1 O at 0.97 Å
H ×4 at 0.8378 0.2984 0.3153; neighbours 1 O at 0.97 Å
H ×4 at 0.7734 0.6689 0.1751; neighbours 1 O at 0.97 Å
H ×4 at 0.7085 0.7260 0.2963; neighbours 1 O at 0.98 Å
H ×4 at 0.7055 0.5189 0.3948; neighbours 1 O at 0.97 Å
H ×4 at 0.6312 0.5479 0.2349; neighbours 1 O at 0.98 Å
H ×4 at 0.5852 0.7776 0.4829; neighbours 1 O at 0.97 Å
H ×4 at 0.5384 0.6949 0.4058; neighbours 1 O at 0.97 Å
O ×4 at 0.9474 0.1086 0.1231; neighbours 1 P at 1.49 Å, 1 Co at 2.09 Å, 1 K at 2.73 Å
O ×4 at 0.9382 0.9236 0.2016; neighbours 1 P at 1.49 Å, 1 Co at 2.10 Å, 1 K at 2.72 Å
O ×4 at 0.8804 0.6028 0.0281; neighbours 1 P at 1.48 Å, 1 K at 2.83 Å
O ×4 at 0.8870 0.1940 0.3929; neighbours 1 P at 1.48 Å, 1 K at 2.76 Å
O ×4 at 0.8756 0.0401 0.4042; neighbours 2 P at 1.60 Å
O ×4 at 0.8606 0.5040 0.3411; neighbours 2 H at 0.98 Å, 1 Co at 2.10 Å
O ×4 at 0.8187 0.3458 0.2393; neighbours 2 H at 0.97 Å, 1 K at 2.71 Å
O ×4 at 0.7795 0.7157 0.2573; neighbours 2 H at 0.97 Å, 2 K at 2.69–2.74 Å
O ×4 at 0.7586 0.1157 0.1828; neighbours 2 P at 1.60 Å
O ×4 at 0.7522 0.9339 0.2696; neighbours 2 P at 1.60 Å
O ×4 at 0.6434 0.0447 0.4058; neighbours 2 P at 1.61 Å, 1 K at 3.07 Å
O ×4 at 0.6338 0.5983 0.0335; neighbours 1 P at 1.48 Å
O ×4 at 0.6356 0.1973 0.3823; neighbours 1 P at 1.47 Å, 2 K at 2.60–2.71 Å
O ×4 at 0.6342 0.5146 0.3473; neighbours 2 H at 0.97 Å, 1 Co at 2.09 Å, 1 K at 2.89 Å
O ×4 at 0.5779 0.7439 0.3743; neighbours 2 H at 0.97 Å, 1 K at 2.94 Å
O ×4 at 0.5694 0.1083 0.1121; neighbours 1 P at 1.49 Å, 1 Co at 2.11 Å, 1 K at 2.93 Å
O ×4 at 0.5619 0.9311 0.2115; neighbours 1 P at 1.48 Å, 1 Co at 2.05 Å, 1 K at 2.62 Å
Volume 377.6 Å³ per formula unit, formation energy -1454 kcal/mol

---

### K2CoH2S2O8
Space group Pc (No. 7), 30 atoms in the conventional cell
Cell: a = 4.796 Å, b = 14.121 Å, c = 7.025 Å, β = 117.91 °
K ×2 at 0.6384 0.0931 0.9015; neighbours 7 O at 2.66–3.35 Å, 1 H at 2.81 Å
K ×2 at 0.3683 0.4052 0.1100; neighbours 7 O at 2.68–3.38 Å, 1 H at 2.85 Å
Co ×2 at 0.9946 0.7498 0.0048; neighbours 2 H at 1.53 Å, 4 O at 1.86–1.94 Å
H ×2 at 0.9861 0.3295 0.3540; neighbours 1 Co at 1.53 Å, 1 K at 2.85 Å
H ×2 at 0.0315 0.1476 0.5878; neighbours 1 Co at 1.54 Å, 1 K at 2.81 Å
S ×2 at 0.6286 0.6475 0.2009; neighbours 4 O at 1.45–1.52 Å
S ×2 at 0.3645 0.8528 0.8064; neighbours 4 O at 1.45–1.51 Å
O ×2 at 0.4626 0.5861 0.0167; neighbours 1 S at 1.45 Å, 2 K at 2.68–2.73 Å
O ×2 at 0.5300 0.9130 0.9934; neighbours 1 S at 1.45 Å, 2 K at 2.66–2.73 Å
O ×2 at 0.9340 0.6834 0.2109; neighbours 1 S at 1.52 Å, 1 Co at 1.86 Å, 1 K at 2.88 Å
O ×2 at 0.0561 0.8179 0.7881; neighbours 1 S at 1.51 Å, 1 Co at 1.94 Å, 1 K at 2.81 Å
O ×2 at 0.4371 0.7336 0.1871; neighbours 1 S at 1.50 Å, 1 Co at 1.91 Å, 1 K at 2.80 Å
O ×2 at 0.5548 0.7653 0.8235; neighbours 1 S at 1.51 Å, 1 Co at 1.90 Å, 1 K at 2.76 Å
O ×2 at 0.7223 0.5995 0.4045; neighbours 1 S at 1.45 Å, 3 K at 2.70–3.38 Å
O ×2 at 0.2851 0.9016 0.6056; neighbours 1 S at 1.45 Å, 3 K at 2.68–3.35 Å
Volume 210.2 Å³ per formula unit, formation energy -472 kcal/mol

---

### K2CoH2S2O10
Space group P-1 (No. 2), 17 atoms in the conventional cell
Cell: a = 5.197 Å, b = 6.433 Å, c = 6.935 Å, α = 103.34 °, β = 95.43 °, γ = 106.78 °
K ×2 at 0.3043 0.6581 0.2746; neighbours 10 O at 2.73–3.08 Å
Co ×1 at 0.0000 0.0000 0.0000; neighbours 6 O at 1.76–2.13 Å
H ×2 at 0.8820 0.0046 0.3070; neighbours 1 O at 0.99 Å
S ×2 at 0.6508 0.2729 0.2190; neighbours 4 O at 1.45–1.53 Å
O ×2 at 0.0169 0.9484 0.2386; neighbours 1 H at 0.99 Å, 1 Co at 1.76 Å, 1 K at 2.75 Å
O ×2 at 0.8759 0.2562 0.0953; neighbours 1 S at 1.53 Å, 1 Co at 1.94 Å, 2 K at 2.80–2.87 Å
O ×2 at 0.2618 0.4993 0.6508; neighbours 1 S at 1.45 Å, 3 K at 2.78–3.02 Å
O ×2 at 0.4029 0.2333 0.0737; neighbours 1 S at 1.48 Å, 1 Co at 2.13 Å, 2 K at 2.98–3.08 Å
O ×2 at 0.6148 0.1033 0.3312; neighbours 1 S at 1.46 Å, 2 K at 2.73–2.77 Å
Volume 212.7 Å³ per formula unit, formation energy -605 kcal/mol